## Relaxed crystal structures (calculated, from a machine-learned potential, ±0.7 kcal/mol per atom)

Tb2ZrS5
Space group Pnma (No. 62), 32 atoms in the conventional cell
Cell: a = 11.423 Å, b = 7.751 Å, c = 7.207 Å
Tb ×8 at 0.6779 0.9982 0.5272; neighbours 8 S at 2.80–2.95 Å
Zr ×4 at 0.5072 0.2500 0.0768; neighbours 7 S at 2.51–2.69 Å
S ×8 at 0.4081 0.4620 0.8356; neighbours 2 Zr at 2.51–2.65 Å, 2 Tb at 2.81–2.83 Å
S ×4 at 0.6832 0.2500 0.8343; neighbours 1 Zr at 2.66 Å, 4 Tb at 2.86–2.95 Å
S ×4 at 0.5031 0.2500 0.4497; neighbours 1 Zr at 2.69 Å, 4 Tb at 2.83–2.85 Å
S ×4 at 0.2905 0.2500 0.1874; neighbours 1 Zr at 2.60 Å, 4 Tb at 2.80–2.84 Å
Volume 159.5 Å³ per formula unit, formation energy -404 kcal/mol

---

TcS2
Space group P-1 (No. 2), 12 atoms in the conventional cell
Cell: a = 6.348 Å, b = 6.438 Å, c = 6.662 Å, α = 62.53 °, β = 76.45 °, γ = 61.05 °
Tc ×2 at 0.5109 0.2851 0.5027; neighbours 6 S at 2.32–2.45 Å, 1 Tc at 2.69 Å
Tc ×2 at 0.9386 0.3074 0.5099; neighbours 6 S at 2.29–2.49 Å
S ×2 at 0.3195 0.1902 0.2991; neighbours 3 Tc at 2.44 Å
S ×2 at 0.8561 0.1736 0.2734; neighbours 3 Tc at 2.36–2.49 Å
S ×2 at 0.3598 0.6957 0.2091; neighbours 3 Tc at 2.32 Å
S ×2 at 0.8222 0.7237 0.2375; neighbours 3 Tc at 2.29–2.40 Å
Volume 52.8 Å³ per formula unit, formation energy -48 kcal/mol